## Crystal structures (computed, machine-learned potential, ±0.05 eV/atom)

### Pm3Sn
Space group Pm-3m (No. 221), 4 atoms in the conventional cell
Cell: a = 4.823 Å
Pm ×3 at 0.5000 0.0000 0.0000; neighbours 4 Sn at 3.41 Å, 14 Pm at 3.41–4.82 Å
Sn ×1 at 0.5000 0.5000 0.5000; neighbours 12 Pm at 3.41 Å
Volume 112.2 Å³ per formula unit, formation energy -0.566 eV/atom

### Li4Ni2Cr3Nb3O16
Space group P1 (No. 1), 28 atoms in the conventional cell
Cell: a = 5.889 Å, b = 5.912 Å, c = 9.494 Å, α = 89.37 °, β = 89.75 °, γ = 60.95 °
Li ×1 at 0.3262 0.3321 0.0912; neighbours 4 O at 1.93–2.03 Å
Li ×1 at 0.0115 0.9896 0.9921; neighbours 4 O at 1.79–2.00 Å
Li ×1 at 0.8577 0.8605 0.5448; neighbours 6 O at 1.90–2.37 Å
Li ×1 at 0.6629 0.6668 0.7153; neighbours 6 O at 1.87–2.47 Å
Nb ×1 at 0.1697 0.1728 0.7666; neighbours 6 O at 1.94–2.02 Å
Nb ×1 at 0.8060 0.3448 0.2791; neighbours 6 O at 1.86–2.15 Å
Nb ×1 at 0.3353 0.8698 0.3083; neighbours 6 O at 1.84–2.24 Å
Cr ×1 at 0.6663 0.1758 0.7814; neighbours 6 O at 1.96–2.03 Å
Cr ×1 at 0.1793 0.6640 0.7812; neighbours 6 O at 1.95–2.03 Å
Cr ×1 at 0.8490 0.8229 0.2725; neighbours 6 O at 1.94–2.04 Å
Ni ×1 at 0.3477 0.3536 0.5144; neighbours 6 O at 2.00–2.14 Å
Ni ×1 at 0.6779 0.6783 0.0020; neighbours 6 O at 2.00–2.30 Å
O ×1 at 0.6930 0.1480 0.3923; neighbours 1 Nb at 1.92 Å, 1 Cr at 2.04 Å, 1 Li at 2.07 Å, 1 Ni at 2.14 Å
O ×1 at 0.4891 0.4876 0.6638; neighbours 1 Li at 1.87 Å, 2 Cr at 1.95 Å, 1 Ni at 2.00 Å
O ×1 at 0.3360 0.3318 0.8881; neighbours 1 Li at 1.93 Å, 2 Cr at 1.98 Å, 1 Nb at 2.02 Å
O ×1 at 0.0032 0.0023 0.6717; neighbours 1 Li at 1.90 Å, 1 Nb at 1.94 Å, 2 Cr at 2.03 Å
O ×1 at 0.0143 0.0076 0.1804; neighbours 1 Li at 1.79 Å, 1 Cr at 1.98 Å, 2 Nb at 2.00–2.05 Å
O ×1 at 0.1671 0.6904 0.3926; neighbours 1 Nb at 1.93 Å, 1 Cr at 2.00 Å, 1 Ni at 2.08 Å, 1 Li at 2.16 Å
O ×1 at 0.4961 0.0348 0.6536; neighbours 2 Li at 1.99–2.13 Å, 1 Nb at 2.00 Å, 1 Cr at 2.00 Å, 1 Ni at 2.10 Å
O ×1 at 0.0323 0.4992 0.6548; neighbours 1 Nb at 1.99 Å, 2 Li at 1.99–2.13 Å, 1 Cr at 2.00 Å, 1 Ni at 2.10 Å
O ×1 at 0.8472 0.8428 0.8884; neighbours 2 Li at 1.87–2.47 Å, 2 Cr at 1.99 Å, 1 Ni at 2.00 Å
O ×1 at 0.1642 0.1864 0.3947; neighbours 2 Nb at 1.84–2.15 Å, 1 Ni at 2.12 Å
O ×1 at 0.9700 0.5115 0.1608; neighbours 1 Cr at 1.94 Å, 1 Li at 1.95 Å, 1 Nb at 2.01 Å, 1 Ni at 2.13 Å
O ×1 at 0.5201 0.9619 0.1640; neighbours 1 Nb at 1.98 Å, 1 Cr at 1.99 Å, 1 Li at 2.03 Å, 1 Ni at 2.14 Å
O ×1 at 0.6811 0.6669 0.3952; neighbours 2 Nb at 1.97–2.01 Å, 1 Cr at 2.01 Å, 1 Li at 2.37 Å
O ×1 at 0.8533 0.3285 0.8875; neighbours 1 Nb at 1.99 Å, 2 Li at 2.00–2.39 Å, 1 Cr at 2.01 Å, 1 Ni at 2.12 Å
O ×1 at 0.5084 0.5200 0.1701; neighbours 2 Nb at 1.86–2.24 Å, 1 Li at 2.03 Å, 1 Ni at 2.30 Å
O ×1 at 0.3352 0.8492 0.8853; neighbours 2 Li at 1.95–2.34 Å, 1 Cr at 2.01 Å, 1 Nb at 2.01 Å, 1 Ni at 2.08 Å
Volume 288.9 Å³ per formula unit, formation energy -2.339 eV/atom